## EuO with oxides of the 3d metals (calculated, from a machine-learned potential, ±0.15 eV)

| element | reaction | reaction energy per formula unit formed (eV) |
| --- | --- | --- |
| Sc | Sc2O3 + 2 EuO ⟶ Eu2Sc2O5 | 0.28 |
| Cr | Cr2O3 + 2 EuO ⟶ Eu2Cr2O5 | 0.13 |
| Fe | Fe2O3 + 2 EuO ⟶ Eu2Fe2O5 | -1.21 |

## CaO with oxides of group 14 (±11 kJ/mol)

{"element": "Si", "reaction": "SiO2 + 2 CaO = Ca2SiO4", "energy per formula unit of product (kJ/mol)": "-137", "change in volume (%)": "3.6"}
{"element": "Ge", "reaction": "GeO2 + 2 CaO = Ca2GeO4", "energy per formula unit of product (kJ/mol)": "-130", "change in volume (%)": "21.9"}
{"element": "Sn", "reaction": "SnO2 + 2 CaO = Ca2SnO4", "energy per formula unit of product (kJ/mol)": "-64", "change in volume (%)": "-0.4"}
{"element": "Pb", "reaction": "PbO2 + 2 CaO = Ca2PbO4", "energy per formula unit of product (kJ/mol)": "-85", "change in volume (%)": "0.4"}

## Reaction energies between solids at 0 K

SiO2 + 2 BeO -> Be2SiO4
Formation energies (eV): SiO2 -9.555; BeO -6.330; Be2SiO4 -22.325.
ΔE = 1×(-22.325) − 1×(-9.555) − 2×(-6.330) ≈ -0.11 ± 0.12 eV

P2O5 + ThO2 -> ThP2O7
Formation energies (eV): P2O5 -15.77; ThO2 -12.79; ThP2O7 -30.64.
ΔE = 1×(-30.64) − 1×(-15.77) − 1×(-12.79) = -2.08 ± 0.17 eV

ReO2 + Gd2O3 -> Gd2ReO5
Formation energies (eV): ReO2 -4.627; Gd2O3 -19.061; Gd2ReO5 -24.274.
ΔE = 1×(-24.274) − 1×(-4.627) − 1×(-19.061) ≈ -0.59 ± 0.13 eV

CeO2 + 2 SO3 -> CeS2O8
Formation energies (eV): CeO2 -11.44; SO3 -4.85; CeS2O8 -23.85.
ΔE = 1×(-23.85) − 1×(-11.44) − 2×(-4.85) = -2.71 ± 0.3 eV

## SO3 with oxides of group 12 (±13 kJ/mol)

element,reaction,energy per formula unit of product (kJ/mol)
Zn,ZnO + SO3 → ZnSO4,-176
Cd,CdO + SO3 → CdSO4,-224
Hg,HgO + SO3 → HgSO4,-159

## Crystal structures (±0.03 eV/atom)

### Li4FeW2TeO12
Space group P1 (No. 1), 40 atoms in the conventional cell
Cell: a = 5.071 Å, b = 5.418 Å, c = 14.967 Å, α = 95.45 °, β = 90.20 °, γ = 90.19 °
Li ×1 at 0.0038 0.6058 0.3625; neighbours 6 O at 1.92–2.41 Å
Li ×1 at 0.0029 0.5972 0.8675; neighbours 5 O at 1.93–2.44 Å
Li ×1 at 0.4985 0.0699 0.0925; neighbours 6 O at 1.97–2.34 Å
Li ×1 at 0.4914 0.0352 0.5976; neighbours 4 O at 1.90–2.28 Å
Li ×1 at 0.9956 0.6080 0.5943; neighbours 6 O at 1.95–2.27 Å
Li ×1 at 0.9951 0.5779 0.0994; neighbours 6 O at 1.99–2.29 Å
Li ×1 at 0.5007 0.0512 0.8722; neighbours 4 O at 1.94–2.37 Å
Li ×1 at 0.5112 0.9353 0.3979; neighbours 6 O at 1.92–2.43 Å
Fe ×1 at 0.0046 0.0209 0.5013; neighbours 6 O at 1.95–2.11 Å
Fe ×1 at 0.9923 0.0122 0.9923; neighbours 6 O at 1.90–2.37 Å
Te ×1 at 0.4957 0.5091 0.2493; neighbours 6 O at 1.84–2.00 Å
Te ×1 at 0.5005 0.5339 0.7395; neighbours 5 O at 1.89–2.43 Å
W ×1 at 0.9850 0.0206 0.7468; neighbours 6 O at 1.76–2.11 Å
W ×1 at 0.9911 0.0213 0.2514; neighbours 6 O at 1.79–2.12 Å
W ×1 at 0.5120 0.5001 0.9973; neighbours 6 O at 1.78–2.21 Å
W ×1 at 0.5015 0.4991 0.4965; neighbours 6 O at 1.86–2.03 Å
O ×1 at 0.3018 0.7950 0.2915; neighbours 1 Te at 1.90 Å, 2 Li at 2.00–2.16 Å, 1 W at 2.12 Å
O ×1 at 0.3186 0.8257 0.7839; neighbours 1 Te at 1.90 Å, 2 Li at 1.94–2.44 Å, 1 W at 2.10 Å
O ×1 at 0.1302 0.9752 0.1417; neighbours 1 W at 1.79 Å, 2 Li at 2.09–2.29 Å, 1 Fe at 2.37 Å
O ×1 at 0.1304 0.9929 0.6294; neighbours 1 W at 1.90 Å, 2 Li at 1.91–2.21 Å, 1 Fe at 2.04 Å
O ×1 at 0.3181 0.1817 0.9809; neighbours 1 Fe at 1.90 Å, 2 Li at 1.95–2.04 Å, 1 W at 1.98 Å
O ×1 at 0.3344 0.1925 0.4723; neighbours 1 W at 1.87 Å, 2 Li at 1.92–2.28 Å, 1 Fe at 1.98 Å
O ×1 at 0.1921 0.3085 0.2879; neighbours 1 W at 1.89 Å, 1 Te at 2.00 Å, 1 Li at 2.10 Å
O ×1 at 0.1187 0.3034 0.7952; neighbours 1 W at 1.76 Å, 1 Li at 1.93 Å
O ×1 at 0.7891 0.2921 0.0417; neighbours 1 Fe at 1.93 Å, 1 W at 1.96 Å, 2 Li at 1.99–2.09 Å
O ×1 at 0.8064 0.3263 0.5283; neighbours 1 W at 1.89 Å, 1 Fe at 1.95 Å, 1 Li at 1.98 Å
O ×1 at 0.3596 0.4753 0.1344; neighbours 1 Te at 1.84 Å, 2 Li at 2.01–2.34 Å, 1 W at 2.21 Å
O ×1 at 0.3643 0.5229 0.6164; neighbours 1 W at 1.92 Å, 1 Te at 1.96 Å, 1 Li at 1.96 Å
O ×1 at 0.6433 0.4696 0.8868; neighbours 1 W at 1.78 Å, 2 Li at 1.98–2.37 Å, 1 Te at 2.37 Å
O ×1 at 0.6310 0.5015 0.3682; neighbours 1 Te at 1.91 Å, 2 Li at 1.98–2.43 Å, 1 W at 2.03 Å
O ×1 at 0.2008 0.6698 0.9810; neighbours 1 W at 1.86 Å, 2 Li at 1.98–2.16 Å, 1 Fe at 2.13 Å
O ×1 at 0.2123 0.6885 0.4681; neighbours 1 W at 1.86 Å, 3 Li at 1.92–2.34 Å, 1 Fe at 2.11 Å
O ×1 at 0.8351 0.6600 0.7126; neighbours 1 Te at 1.89 Å, 1 Li at 1.95 Å, 1 W at 2.11 Å
O ×1 at 0.8068 0.6833 0.2210; neighbours 1 Te at 1.91 Å, 1 W at 2.06 Å, 2 Li at 2.09–2.41 Å
O ×1 at 0.6982 0.7814 0.0397; neighbours 1 W at 1.85 Å, 2 Li at 1.97–2.11 Å, 1 Fe at 2.11 Å
O ×1 at 0.7013 0.7979 0.5222; neighbours 1 W at 1.91 Å, 3 Li at 1.95–2.28 Å, 1 Fe at 2.00 Å
O ×1 at 0.8710 0.9466 0.8683; neighbours 1 Fe at 1.95 Å, 2 Li at 1.96–2.01 Å, 1 W at 1.99 Å
O ×1 at 0.8910 0.9866 0.3710; neighbours 1 W at 1.89 Å, 2 Li at 1.99–2.13 Å, 1 Fe at 2.02 Å
O ×1 at 0.6778 0.1197 0.7064; neighbours 1 W at 1.77 Å, 1 Li at 1.90 Å, 1 Te at 2.43 Å
O ×1 at 0.6857 0.1908 0.2215; neighbours 1 W at 1.88 Å, 1 Te at 1.99 Å, 1 Li at 2.19 Å
Volume 204.7 Å³ per formula unit, formation energy -2.021 eV/atom

---

### Sm2V2O7
Space group Fd-3m (No. 227), 88 atoms in the conventional cell, origin choice 2
Cell: a = 10.089 Å
Sm ×16 at 0.5000 0.5000 0.0000; neighbours 8 O at 2.18–2.49 Å
V ×16 at 0.2500 0.7500 0.0000; neighbours 6 O at 1.95 Å
O ×48 at 0.3750 0.3750 0.5779; neighbours 2 V at 1.95 Å, 2 Sm at 2.49 Å
O ×8 at 0.6250 0.6250 0.1250; neighbours 4 Sm at 2.18 Å
Volume 128.4 Å³ per formula unit, formation energy -3.145 eV/atom
Same arrangement of atoms: Pb2Lu2O7, Co2Y2O7, Sc2Si2O7, Pb2Tb2O7

## SrO with oxides of the 3d metals (±1.5 kcal/mol)

element	reaction	reaction energy per formula unit formed (kcal/mol)
Ni	NiO + SrO → SrNiO2	1
Cu	CuO + SrO → SrCuO2	-5
Zn	ZnO + SrO → SrZnO2	0